Relaxed crystal structure (computed, from a machine-learned potential, ±0.7 kcal/mol per atom)

MoW3Te4S4
Space group P3m1 (No. 156), 12 atoms in the conventional cell
Cell: a = 3.318 Å, c = 34.444 Å
Te ×1 at 0.0000 0.0000 0.7095; neighbours 3 W at 2.69 Å
Te ×1 at 0.3333 0.6667 0.0421; neighbours 3 Mo at 2.68 Å
Te ×1 at 0.3333 0.6667 0.1511; neighbours 3 Mo at 2.68 Å
Te ×1 at 0.0000 0.0000 0.6001; neighbours 3 W at 2.69 Å
Mo ×1 at 0.0000 0.0000 0.0965; neighbours 6 Te at 2.68 Å, 6 Mo at 3.32 Å
W ×1 at 0.0000 0.0000 0.4632; neighbours 6 S at 2.44 Å
W ×1 at 0.3333 0.6667 0.2883; neighbours 6 S at 2.44 Å
W ×1 at 0.3333 0.6667 0.6549; neighbours 6 Te at 2.69 Å, 6 W at 3.32 Å
S ×1 at 0.0000 0.0000 0.3323; neighbours 3 W at 2.44 Å
S ×1 at 0.3333 0.6667 0.4192; neighbours 3 W at 2.44 Å
S ×1 at 0.3333 0.6667 0.5072; neighbours 3 W at 2.44 Å
S ×1 at 0.0000 0.0000 0.2443; neighbours 3 W at 2.44 Å
Volume 328.5 Å³ per formula unit, formation energy −127 kcal/mol

Relaxed crystal structure (±0.03 eV per atom)

CNSOF5
Space group P-1 (No. 2), 36 atoms in the conventional cell
Cell: a = 4.995 Å, b = 9.294 Å, c = 10.288 Å, α = 74.08 °, β = 84.99 °, γ = 84.97 °
C ×2 at 0.7148 0.3954 0.8964
C ×2 at 0.2310 0.0563 0.1076
S ×2 at 0.9992 0.5854 0.7149
S ×2 at 0.5058 0.9081 0.3116
N ×2 at 0.9336 0.4347 0.8427
N ×2 at 0.4341 0.9809 0.1497
O ×2 at 0.5216 0.3457 0.9557
O ×2 at 0.0499 0.1275 0.0551
F ×2 at 0.0707 0.7259 0.5963
F ×2 at 0.8262 0.5347 0.6173
F ×2 at 0.7455 0.6809 0.7569
F ×2 at 0.1738 0.6425 0.8078
F ×2 at 0.2537 0.4973 0.6685
F ×2 at 0.5824 0.8370 0.4610
F ×2 at 0.2344 0.9761 0.3680
F ×2 at 0.3645 0.7614 0.3184
F ×2 at 0.7778 0.8374 0.2615
F ×2 at 0.6489 0.0517 0.3110
Volume 114.1 Å³ per formula unit, formation energy -11.34 eV per formula unit